Relaxed crystal structures (calculated, ±5 kJ/mol per atom)

Rb2N3I
Space group P4/mbm (No. 127), 12 atoms in the conventional cell
Cell: a = 6.196 Å, c = 7.914 Å
Rb ×4 at 0.0000 0.0000 0.2622
I ×2 at 0.5000 0.0000 0.0000
N ×4 at 0.8654 0.3654 0.5000
N ×2 at 0.0000 0.5000 0.5000
Volume 151.9 Å³ per formula unit, formation energy -349 kJ/mol

SbN6Cl
Space group C2/c (No. 15), 64 atoms in the conventional cell
Cell: a = 10.293 Å, b = 8.595 Å, c = 15.471 Å, β = 104.06 °
Sb ×8 at 0.0833 0.2620 0.0352
N ×8 at 0.0991 0.5457 0.8419
N ×8 at 0.6626 0.4018 0.2687
N ×8 at 0.8609 0.4467 0.6109
N ×8 at 0.3460 0.4891 0.7695
N ×8 at 0.8140 0.3397 0.5601
N ×8 at 0.5339 0.4683 0.4774
Cl ×8 at 0.8748 0.3481 0.9361
Volume 166.0 Å³ per formula unit, formation energy 275 kJ/mol

Mg6FeGa
Space group Amm2 (No. 38), 16 atoms in the conventional cell
Cell: a = 4.843 Å, b = 6.125 Å, c = 10.521 Å
Mg ×4 at 0.5000 0.2540 0.0863
Mg ×2 at 0.5000 0.5000 0.8343
Mg ×4 at 0.0000 0.2397 0.9107
Mg ×2 at 0.0000 0.5000 0.6662
Ga ×2 at 0.0000 0.5000 0.1745
Fe ×2 at 0.5000 0.5000 0.3310
Volume 156.1 Å³ per formula unit, formation energy 76 kJ/mol

NaLi5Fe2C2P2O14
Space group P1 (No. 1), 52 atoms in the conventional cell
Cell: a = 4.948 Å, b = 8.555 Å, c = 12.906 Å, α = 94.82 °, β = 90.01 °, γ = 96.34 °
Na ×1 at 0.8638 0.9156 0.4143
Na ×1 at 0.2737 0.7542 0.9996
Li ×1 at 0.8056 0.9129 0.8641
Li ×1 at 0.2666 0.7229 0.7550
Li ×1 at 0.2658 0.7167 0.4972
Li ×1 at 0.2677 0.7249 0.2644
Li ×1 at 0.7371 0.2882 0.7226
Li ×1 at 0.7395 0.2985 0.4950
Li ×1 at 0.7593 0.3021 0.2050
Li ×1 at 0.7349 0.3101 0.9811
Li ×1 at 0.2240 0.0821 0.1886
Li ×1 at 0.1791 0.0770 0.6769
Fe ×1 at 0.7818 0.6603 0.6239
Fe ×1 at 0.7856 0.6664 0.1256
Fe ×1 at 0.2068 0.3421 0.8597
Fe ×1 at 0.1982 0.3390 0.3602
P ×1 at 0.7150 0.5734 0.3685
P ×1 at 0.7159 0.5992 0.8652
P ×1 at 0.2563 0.4043 0.6147
P ×1 at 0.2583 0.4115 0.1096
C ×1 at 0.6510 0.9499 0.6362
C ×1 at 0.6870 0.9583 0.1516
C ×1 at 0.3787 0.0306 0.3909
C ×1 at 0.3409 0.0523 0.8659
O ×1 at 0.4175 0.9158 0.8718
O ×1 at 0.3345 0.8794 0.3926
O ×1 at 0.9337 0.9282 0.1380
O ×1 at 0.8998 0.9303 0.6147
O ×1 at 0.5030 0.8376 0.1527
O ×1 at 0.4777 0.8230 0.6285
O ×1 at 0.7970 0.6949 0.9690
O ×1 at 0.8352 0.7064 0.7814
O ×1 at 0.8409 0.6565 0.4699
O ×1 at 0.8241 0.6755 0.2830
O ×1 at 0.4036 0.5745 0.8545
O ×1 at 0.4006 0.5631 0.3730
O ×1 at 0.1620 0.5681 0.6309
O ×1 at 0.1675 0.5759 0.1297
O ×1 at 0.8233 0.4388 0.8545
O ×1 at 0.7894 0.4032 0.3516
O ×1 at 0.5719 0.4207 0.6134
O ×1 at 0.5731 0.4267 0.1017
O ×1 at 0.1549 0.3021 0.7033
O ×1 at 0.1334 0.3172 0.5148
O ×1 at 0.1660 0.3087 0.1980
O ×1 at 0.1232 0.3283 0.0101
O ×1 at 0.5040 0.1788 0.8843
O ×1 at 0.5864 0.1073 0.4331
O ×1 at 0.0956 0.0682 0.8377
O ×1 at 0.1995 0.1002 0.3427
O ×1 at 0.6158 0.0965 0.1630
O ×1 at 0.5738 0.0820 0.6661
Volume 270.5 Å³ per formula unit, formation energy -5567 kJ/mol